Crystal structures (calculated, from a machine-learned potential, ±1.2 kcal/mol per atom)

### PtN2I6
Space group Fm-3m (No. 225), 36 atoms in the conventional cell
Cell: a = 10.546 Å
Pt ×4 at 0.0000 0.5000 0.5000
I ×24 at 0.7506 0.0000 0.5000
N ×8 at 0.7500 0.2500 0.2500
Volume 293.2 Å³ per formula unit, formation energy 246 kcal/mol

---

### Y5Ru2
Space group C2/c (No. 15), 28 atoms in the conventional cell
Cell: a = 15.695 Å, b = 6.338 Å, c = 7.277 Å, β = 97.12 °
Y ×8 at 0.0929 0.8860 0.9151
Y ×8 at 0.2171 0.4230 0.8153
Y ×4 at 0.0000 0.4188 0.7500
Ru ×8 at 0.1100 0.7127 0.5771
Volume 179.6 Å³ per formula unit, formation energy -47 kcal/mol

---

### HoZr6P9O36
Space group P-3c1 (No. 165), 104 atoms in the conventional cell
Cell: a = 8.836 Å, c = 22.419 Å
Ho ×2 at 0.0000 0.0000 0.5000
Zr ×4 at 0.3333 0.6667 0.5316
Zr ×4 at 0.0000 0.0000 0.6487
Zr ×4 at 0.3333 0.6667 0.8121
P ×12 at 0.3743 0.3198 0.5784
P ×6 at 0.2923 0.0000 0.7500
O ×12 at 0.4604 0.3034 0.5221
O ×12 at 0.3632 0.4859 0.5792
O ×12 at 0.1826 0.1602 0.5773
O ×12 at 0.0287 0.2035 0.6953
O ×12 at 0.4646 0.3094 0.6341
O ×12 at 0.4689 0.1598 0.7412
Volume 757.9 Å³ per formula unit, formation energy -3716 kcal/mol